## Relaxed crystal structures (calculated, machine-learned potential, ±0.05 eV/atom)

VH5PO7
Space group P2_1/c (No. 14), 56 atoms in the conventional cell
Cell: a = 7.465 Å, b = 7.197 Å, c = 9.433 Å, β = 98.71 °
V ×4; neighbours 6 O at 1.63–2.20 Å
P ×4; neighbours 4 O at 1.50–1.59 Å
H ×4; neighbours 1 O at 0.99 Å
H ×4; neighbours 1 O at 0.97 Å
H ×4; neighbours 1 O at 1.02 Å
H ×4; neighbours 1 O at 1.01 Å
H ×4; neighbours 1 O at 0.97 Å
O ×4; neighbours 2 H at 0.97–1.01 Å
O ×4; neighbours 1 H at 0.99 Å, 1 P at 1.56 Å
O ×4; neighbours 1 H at 0.97 Å, 1 V at 1.88 Å
O ×4; neighbours 1 H at 1.02 Å, 1 P at 1.59 Å, 1 V at 2.20 Å
O ×4; neighbours 1 P at 1.50 Å, 1 V at 1.98 Å
O ×4; neighbours 1 P at 1.50 Å, 1 V at 1.97 Å
O ×4; neighbours 2 V at 1.63–2.19 Å
Volume 125.2 Å³ per formula unit, formation energy -1.739 eV/atom

VH6P3O6
Space group P2_1/c (No. 14), 128 atoms in the conventional cell
Cell: a = 11.235 Å, b = 11.708 Å, c = 14.620 Å, β = 129.26 °
V ×4; neighbours 6 O at 1.97–2.02 Å
V ×4; neighbours 6 O at 1.98–2.03 Å
P ×4; neighbours 2 H at 1.40 Å, 2 O at 1.51 Å
P ×4; neighbours 2 H at 1.39 Å, 2 O at 1.51 Å
P ×4; neighbours 2 H at 1.40 Å, 2 O at 1.51 Å
P ×4; neighbours 2 H at 1.39 Å, 2 O at 1.51 Å
P ×4; neighbours 2 H at 1.39 Å, 2 O at 1.51 Å
P ×4; neighbours 2 H at 1.39 Å, 2 O at 1.51 Å
H ×4; neighbours 1 P at 1.40 Å
H ×4; neighbours 1 P at 1.40 Å
H ×4; neighbours 1 P at 1.40 Å
H ×4; neighbours 1 P at 1.39 Å
H ×4; neighbours 1 P at 1.40 Å
H ×4; neighbours 1 P at 1.40 Å
H ×4; neighbours 1 P at 1.39 Å
H ×4; neighbours 1 P at 1.40 Å
H ×4; neighbours 1 P at 1.39 Å
H ×4; neighbours 1 P at 1.40 Å
H ×4; neighbours 1 P at 1.40 Å
H ×4; neighbours 1 P at 1.39 Å
O ×4; neighbours 1 P at 1.51 Å, 1 V at 2.00 Å
O ×4; neighbours 1 P at 1.51 Å, 1 V at 2.03 Å
O ×4; neighbours 1 P at 1.51 Å, 1 V at 2.02 Å
O ×4; neighbours 1 P at 1.51 Å, 1 V at 1.98 Å
O ×4; neighbours 1 P at 1.52 Å, 1 V at 2.00 Å
O ×4; neighbours 1 P at 1.51 Å, 1 V at 2.02 Å
O ×4; neighbours 1 P at 1.53 Å, 1 V at 1.97 Å
O ×4; neighbours 1 P at 1.51 Å, 1 V at 2.01 Å
O ×4; neighbours 1 P at 1.52 Å, 1 V at 1.99 Å
O ×4; neighbours 1 P at 1.52 Å, 1 V at 1.99 Å
O ×4; neighbours 1 P at 1.51 Å, 1 V at 1.99 Å
O ×4; neighbours 1 P at 1.52 Å, 1 V at 1.98 Å
Volume 186.1 Å³ per formula unit, formation energy -1.383 eV/atom

VH4PO6
Space group P2_1/c (No. 14), 48 atoms in the conventional cell
Cell: a = 5.241 Å, b = 9.966 Å, c = 9.788 Å, β = 119.14 °
V ×4; neighbours 6 O at 1.97–2.05 Å
P ×4; neighbours 4 O at 1.53 Å
H ×4; neighbours 1 O at 0.98 Å
H ×4; neighbours 1 O at 0.98 Å
H ×4; neighbours 1 O at 0.98 Å
H ×4; neighbours 1 O at 0.98 Å
O ×4; neighbours 1 P at 1.54 Å, 1 V at 1.97 Å
O ×4; neighbours 1 P at 1.53 Å, 1 V at 1.99 Å
O ×4; neighbours 1 P at 1.53 Å, 1 V at 2.05 Å
O ×4; neighbours 1 P at 1.54 Å, 1 V at 1.99 Å
O ×4; neighbours 2 H at 0.98 Å, 1 V at 2.03 Å
O ×4; neighbours 2 H at 0.98 Å, 1 V at 1.99 Å
Volume 111.6 Å³ per formula unit, formation energy -1.876 eV/atom

VH11PO9
Space group P1 (No. 1), 88 atoms in the conventional cell
Cell: a = 6.370 Å, b = 11.493 Å, c = 11.758 Å, α = 90.84 °, β = 90.01 °, γ = 90.01 °
V: neighbours 6 O at 1.60–2.16 Å
P: neighbours 4 O at 1.50–1.63 Å
H: neighbours 0 to 1 O at 0.97–0.99 Å, 0 to 1 H at 0.74 Å
O: neighbours 0 to 1 P at 1.50–1.63 Å, 0 to 1 V at 1.60–2.16 Å, 0 to 2 H at 0.97–0.99 Å, 0 to 1 O at 1.44 Å
Volume 215.2 Å³ per formula unit, formation energy -1.108 eV/atom

VH11PO9
Space group P1 (No. 1), 88 atoms in the conventional cell
Cell: a = 6.372 Å, b = 11.520 Å, c = 11.775 Å, α = 88.18 °, β = 89.97 °, γ = 89.97 °
V: neighbours 6 O at 1.60–2.16 Å
P: neighbours 4 O at 1.50–1.63 Å
H: neighbours 0 to 1 O at 0.97–0.99 Å, 0 to 1 H at 0.74 Å
O: neighbours 0 to 1 P at 1.50–1.63 Å, 0 to 1 V at 1.60–2.16 Å, 0 to 2 H at 0.97–0.99 Å, 0 to 1 O at 1.44 Å
Volume 216.0 Å³ per formula unit, formation energy -1.108 eV/atom

VHPO5
Space group P-1 (No. 2), 16 atoms in the conventional cell
Cell: a = 5.119 Å, b = 5.135 Å, c = 7.172 Å, α = 106.05 °, β = 108.07 °, γ = 99.52 °
V ×1; neighbours 6 O at 1.86–1.94 Å
V ×1; neighbours 6 O at 1.87–1.95 Å
P ×2; neighbours 4 O at 1.52–1.54 Å
H ×2; neighbours 1 O at 0.98 Å
O ×2; neighbours 1 H at 0.98 Å, 2 V at 1.94 Å
O ×2; neighbours 1 P at 1.54 Å, 1 V at 1.94 Å
O ×2; neighbours 1 P at 1.53 Å, 1 V at 1.86 Å
O ×2; neighbours 1 P at 1.52 Å, 1 V at 1.92 Å
O ×2; neighbours 1 P at 1.53 Å, 1 V at 1.87 Å
Volume 82.8 Å³ per formula unit, formation energy -2.227 eV/atom